# Crystal structure (calculated, from a machine-learned potential, ±0.7 kcal/mol per atom)

### KMg14CrO16
Space group Pmmm (No. 47), 32 atoms in the conventional cell
Cell: a = 4.294 Å, b = 8.479 Å, c = 8.482 Å
K ×1 at 0.0000 0.5000 0.5000; neighbours 6 O at 2.15–2.35 Å
Mg ×1 at 0.0000 0.0000 0.5000; neighbours 6 O at 1.91–2.20 Å
Mg ×1 at 0.0000 0.0000 0.0000; neighbours 6 O at 2.05–2.19 Å
Mg ×2 at 0.5000 0.5000 0.7449; neighbours 6 O at 2.08–2.16 Å
Mg ×2 at 0.5000 0.0000 0.7485; neighbours 6 O at 2.11–2.15 Å
Mg ×2 at 0.5000 0.7523 0.5000; neighbours 6 O at 2.10–2.16 Å
Mg ×2 at 0.5000 0.7515 0.0000; neighbours 6 O at 2.10–2.15 Å
Mg ×4 at 0.0000 0.7535 0.7467; neighbours 6 O at 2.09–2.16 Å
Cr ×1 at 0.0000 0.5000 0.0000; neighbours 6 O at 1.89–2.15 Å
O ×2 at 0.0000 0.7748 0.5000; neighbours 5 Mg at 1.91–2.16 Å, 1 K at 2.33 Å
O ×2 at 0.0000 0.7422 0.0000; neighbours 1 Cr at 2.05 Å, 5 Mg at 2.15–2.19 Å
O ×4 at 0.5000 0.7494 0.7519; neighbours 6 Mg at 2.10–2.15 Å
O ×1 at 0.5000 0.5000 0.5000; neighbours 4 Mg at 2.08–2.14 Å, 2 K at 2.15 Å
O ×1 at 0.5000 0.5000 0.0000; neighbours 4 Mg at 2.13–2.16 Å, 2 Cr at 2.15 Å
O ×1 at 0.5000 0.0000 0.5000; neighbours 6 Mg at 2.10–2.15 Å
O ×1 at 0.5000 0.0000 0.0000; neighbours 6 Mg at 2.11–2.15 Å
O ×2 at 0.0000 0.5000 0.7767; neighbours 1 Cr at 1.89 Å, 4 Mg at 2.16 Å, 1 K at 2.35 Å
O ×2 at 0.0000 0.0000 0.7589; neighbours 6 Mg at 2.05–2.20 Å
Volume 308.8 Å³ per formula unit, formation energy -2121 kcal/mol

---

# Crystal structures (±0.03 eV per atom)

K3MnCrO8
Space group R3m (No. 160), 39 atoms in the conventional cell
Cell: a = 5.721 Å, c = 21.132 Å
K ×3; neighbours 10 O at 2.66–2.92 Å
K ×3; neighbours 10 O at 2.72–2.95 Å
K ×3; neighbours 12 O at 2.67–3.31 Å
Mn ×3; neighbours 4 O at 1.60 Å
Cr ×3; neighbours 4 O at 1.65 Å
O ×9; neighbours 1 Mn at 1.62 Å, 4 K at 2.84–2.95 Å
O ×9; neighbours 1 Cr at 1.65 Å, 4 K at 2.67–2.92 Å
O ×3; neighbours 1 Mn at 1.60 Å, 4 K at 2.66–3.30 Å
O ×3; neighbours 1 Cr at 1.65 Å, 4 K at 2.73–3.31 Å
Volume 199.6 Å³ per formula unit, formation energy -23.15 eV per formula unit

KMn2Cr2O10
Space group C2/m (No. 12), 30 atoms in the conventional cell
Cell: a = 9.539 Å, b = 5.738 Å, c = 7.922 Å, β = 112.15 °
K ×2; neighbours 12 O at 2.73–3.34 Å
Mn ×4; neighbours 6 O at 1.81–2.10 Å
Cr ×4; neighbours 4 O at 1.60–1.76 Å
O ×4; neighbours 1 Cr at 1.76 Å, 2 Mn at 2.01 Å, 1 K at 3.15 Å
O ×4; neighbours 1 Cr at 1.60 Å, 3 K at 3.08–3.34 Å
O ×8; neighbours 1 Cr at 1.64 Å, 1 Mn at 2.10 Å, 1 K at 2.73 Å
O ×4; neighbours 2 Mn at 1.81 Å
Volume 200.8 Å³ per formula unit, formation energy -26.17 eV per formula unit